# Relaxed crystal structures (computed, from a machine-learned potential, ±0.03 eV per atom)

RbGdW2O8
Space group C2/c (No. 15), 48 atoms in the conventional cell
Cell: a = 10.644 Å, b = 10.487 Å, c = 7.558 Å, β = 130.44 °
Rb ×4 at 0.5000 0.6980 0.7500
Gd ×4 at 0.5000 0.2714 0.7500
W ×8 at 0.3056 0.0017 0.7672
O ×8 at 0.4758 0.8926 0.0275
O ×8 at 0.2286 0.1587 0.6312
O ×8 at 0.3120 0.9286 0.5610
O ×8 at 0.1281 0.9227 0.6918
Volume 160.5 Å³ per formula unit, formation energy -32.64 eV per formula unit

Gd2ReO5
Space group P4/n (No. 85), 32 atoms in the conventional cell, origin choice 2
Cell: a = 8.534 Å, c = 5.655 Å
Gd ×8 at 0.6070 0.1006 0.2495
Re ×2 at 0.2500 0.2500 0.1501
Re ×2 at 0.2500 0.2500 0.5446
O ×2 at 0.2500 0.7500 0.0000
O ×2 at 0.2500 0.7500 0.5000
O ×8 at 0.5477 0.6576 0.8991
O ×8 at 0.1590 0.0483 0.6046
Volume 103.0 Å³ per formula unit, formation energy -24.27 eV per formula unit